## Relaxed crystal structure (calculated, ±0.03 eV/atom)

ZnSiO3
Space group Amm2 (No. 38), 10 atoms in the conventional cell
Cell: a = 3.141 Å, b = 3.447 Å, c = 9.432 Å
Zn ×2; neighbours 6 O at 1.96–2.27 Å
Si ×2; neighbours 5 O at 1.62–1.77 Å
O ×2; neighbours 2 Si at 1.77 Å, 2 Zn at 2.04 Å
O ×2; neighbours 2 Si at 1.75 Å, 2 Zn at 2.27 Å
O ×2; neighbours 1 Si at 1.62 Å, 2 Zn at 1.96 Å
Volume 51.1 Å³ per formula unit, formation energy -2.422 eV/atom